## Relaxed crystal structure (calculated, ±5 kJ/mol per atom)

### Mn2CoIn
Space group F-43m (No. 216), 16 atoms in the conventional cell
Cell: a = 6.184 Å
Mn ×4 at 0.5000 0.0000 0.5000; neighbours 4 Mn at 2.68 Å, 4 In at 2.68 Å, 6 Co at 3.09 Å
Mn ×4 at 0.7500 0.7500 0.2500; neighbours 4 Mn at 2.68 Å, 4 Co at 2.68 Å, 6 In at 3.09 Å
In ×4 at 0.7500 0.7500 0.7500; neighbours 10 Mn at 2.68–3.09 Å, 4 Co at 2.68 Å
Co ×4 at 0.5000 0.5000 0.5000; neighbours 4 In at 2.68 Å, 10 Mn at 2.68–3.09 Å
Volume 59.1 Å³ per formula unit, formation energy 8 kJ/mol